Polymorphs of Na3FeO3 (calculated, ±5 kJ/mol)

A) P2_1/c, 94.0 Å³ per formula unit, energy above the lowest 0.0 kJ/mol
   Na: 4 to 5 O at 2.28–2.68 Å
   Fe: 4 O at 1.85–1.93 Å
   O: 1 to 2 Fe at 1.85–1.93 Å, 4 to 5 Na at 2.28–2.68 Å

B) Cc, 95.3 Å³ per formula unit, energy above the lowest 3.7 kJ/mol
   Na: 4 to 5 O at 2.21–2.71 Å
   Fe: 4 O at 1.84–1.92 Å
   O: 1 to 2 Fe at 1.84–1.92 Å, 3 to 5 Na at 2.21–2.71 Å